## Crystal structure (computed, ±0.03 eV per atom)

GdOF
Space group Fddd (No. 70), 48 atoms in the conventional cell, origin choice 2
Cell: a = 7.431 Å, b = 8.899 Å, c = 10.881 Å
Gd ×16 at 0.8750 0.5753 0.8750
O ×16 at 0.8750 0.8750 0.5075
F ×16 at 0.2500 0.7500 0.5000
Volume 45.0 Å³ per formula unit, formation energy -12.16 eV per formula unit